# Crystal structure (calculated, machine-learned potential, ±3 kJ/mol per atom)

### Li3CuO2
Space group P2_1/c (No. 14), 24 atoms in the conventional cell
Cell: a = 5.099 Å, b = 8.728 Å, c = 6.181 Å, β = 112.51 °
Li ×4 at 0.2547 0.9934 0.4980; neighbours 4 O at 1.84–2.19 Å
Li ×4 at 0.2742 0.5329 0.3678; neighbours 3 O at 1.88–2.00 Å
Li ×4 at 0.7910 0.6916 0.3088; neighbours 3 O at 1.94–2.22 Å
Cu ×4 at 0.7711 0.3165 0.3204; neighbours 2 O at 1.79 Å
O ×4 at 0.0002 0.1525 0.3902; neighbours 1 Cu at 1.79 Å, 5 Li at 1.84–2.22 Å
O ×4 at 0.5876 0.4972 0.2862; neighbours 1 Cu at 1.80 Å, 5 Li at 1.88–2.19 Å
Volume 63.5 Å³ per formula unit, formation energy -936 kJ/mol

---

# Crystal structures (±0.7 kcal/mol per atom)

LiCuO2
Space group Pnnm (No. 58), 8 atoms in the conventional cell
Cell: a = 5.075 Å, b = 5.317 Å, c = 2.692 Å
Li ×2 at 0.5000 0.0000 0.0000; neighbours 6 O at 2.16 Å
Cu ×2 at 0.5000 0.5000 0.5000; neighbours 6 O at 1.84–2.45 Å
O ×4 at 0.6994 0.3610 0.0000; neighbours 3 Cu at 1.84–2.45 Å, 3 Li at 2.16 Å
Volume 36.3 Å³ per formula unit, formation energy -114 kcal/mol

---

LiCu2O4
Space group Fd-3m (No. 227), 56 atoms in the conventional cell, origin choice 2
Cell: a = 8.163 Å
Li ×8 at 0.6250 0.1250 0.6250; neighbours 4 O at 1.94 Å
Cu ×16 at 0.0000 0.5000 0.0000; neighbours 6 O at 1.95 Å
O ×32 at 0.2377 0.5123 0.0123; neighbours 1 Li at 1.94 Å, 3 Cu at 1.95 Å
Volume 68.0 Å³ per formula unit, formation energy -119 kcal/mol

---

LiCuO2
Space group P3m1 (No. 156), 4 atoms in the conventional cell
Cell: a = 2.909 Å, c = 5.020 Å
Li ×1 at 0.6667 0.3333 0.5946; neighbours 4 O at 1.85–1.97 Å
Cu ×1 at 0.0000 0.0000 0.0276; neighbours 6 O at 1.95–2.03 Å
O ×1 at 0.3333 0.6667 0.8014; neighbours 3 Li at 1.97 Å, 3 Cu at 2.03 Å
O ×1 at 0.6667 0.3333 0.2254; neighbours 1 Li at 1.85 Å, 3 Cu at 1.95 Å
Volume 36.8 Å³ per formula unit, formation energy -105 kcal/mol